Relaxed crystal structures (calculated, machine-learned potential, ±5 kJ/mol per atom)

Hf2NbIn
Space group P4/mmm (No. 123), 4 atoms in the conventional cell
Cell: a = 4.512 Å, c = 3.977 Å
Hf ×2; neighbours 4 In at 3.01 Å, 4 Nb at 3.01 Å, 6 Hf at 3.19–3.98 Å
Nb ×1; neighbours 8 Hf at 3.01 Å, 4 In at 3.19 Å, 2 Nb at 3.98 Å
In ×1; neighbours 8 Hf at 3.01 Å, 4 Nb at 3.19 Å
Volume 81.0 Å³ per formula unit, formation energy -65 kJ/mol

---

Ho2RuB6
Space group Pbam (No. 55), 36 atoms in the conventional cell
Cell: a = 9.078 Å, b = 11.428 Å, c = 3.621 Å
Ho ×4; neighbours 14 B at 2.70–2.78 Å, 3 Ru at 3.05–3.16 Å, 6 Ho at 3.43–3.78 Å
Ho ×4; neighbours 12 B at 2.57–2.60 Å, 2 Ru at 2.83 Å, 8 Ho at 3.09–4.76 Å
B ×4; neighbours 3 B at 1.77–1.81 Å, 2 Ru at 2.35 Å, 4 Ho at 2.76–2.78 Å
B ×4; neighbours 3 B at 1.77–1.82 Å, 2 Ru at 2.36 Å, 4 Ho at 2.59–2.70 Å
B ×4; neighbours 3 B at 1.72–1.84 Å, 2 Ru at 2.37 Å, 4 Ho at 2.58–2.75 Å
B ×4; neighbours 3 B at 1.72–1.79 Å, 2 Ru at 2.38 Å, 4 Ho at 2.57–2.75 Å
B ×4; neighbours 3 B at 1.78–1.84 Å, 2 Ru at 2.33 Å, 4 Ho at 2.60–2.74 Å
B ×4; neighbours 2 B at 1.79–1.82 Å, 6 Ho at 2.59–2.74 Å
Ru ×4; neighbours 10 B at 2.33–2.38 Å, 5 Ho at 2.83–3.16 Å, 2 Ru at 3.62 Å
Volume 93.9 Å³ per formula unit, formation energy -646 kJ/mol